# Relaxed crystal structures (calculated, ±0.05 eV/atom)

Eu2AuAs
Space group Fm-3m (No. 225), 16 atoms in the conventional cell
Cell: a = 7.442 Å
Eu ×8 at 0.2500 0.7500 0.2500; neighbours 4 Au at 3.22 Å, 4 As at 3.22 Å, 6 Eu at 3.72 Å
As ×4 at 0.5000 0.5000 0.0000; neighbours 8 Eu at 3.22 Å
Au ×4 at 0.5000 0.0000 0.0000; neighbours 8 Eu at 3.22 Å
Volume 103.0 Å³ per formula unit, formation energy -1.042 eV/atom
Same arrangement of atoms: LiZnHg2, LiZnCd2, Sr2TlIn, Dy2AgTl

K2AuAsF6
Space group Fm-3m (No. 225), 40 atoms in the conventional cell
Cell: a = 8.855 Å
K ×8 at 0.2500 0.7500 0.7500; neighbours 12 F at 3.14 Å
As ×4 at 0.0000 0.0000 0.5000; neighbours 6 F at 2.02 Å
Au ×4 at 0.0000 0.0000 0.0000; neighbours 6 F at 2.41 Å
F ×24 at 0.7278 0.5000 0.5000; neighbours 1 As at 2.02 Å, 1 Au at 2.41 Å, 4 K at 3.14 Å
Volume 173.6 Å³ per formula unit, formation energy -1.982 eV/atom
Same arrangement of atoms: Eu2HfTiO6, Cs2CuMoCl6, Rb2CuNdI6, K2CuSbI6

GdAuAs2
Space group Cmce (No. 64), 32 atoms in the conventional cell
Cell: a = 5.647 Å, b = 5.682 Å, c = 20.050 Å
Gd ×8 at 0.0000 0.2632 0.8831; neighbours 8 As at 2.93–3.11 Å, 4 Au at 3.33 Å, 4 Gd at 4.01 Å
As ×8 at 0.0000 0.7622 0.8447; neighbours 4 Au at 2.75–2.77 Å, 4 Gd at 2.93–2.95 Å
As ×8 at 0.7271 0.5000 0.0000; neighbours 3 As at 2.56–2.85 Å, 4 Gd at 3.06–3.11 Å
Au ×8 at 0.7500 0.5155 0.7500; neighbours 4 As at 2.75–2.77 Å, 4 Au at 2.82–2.84 Å, 4 Gd at 3.33 Å
Volume 80.4 Å³ per formula unit, formation energy -0.848 eV/atom

AuGeAs
Space group C2 (No. 5), 12 atoms in the conventional cell
Cell: a = 7.325 Å, b = 6.233 Å, c = 6.285 Å, β = 118.87 °
Ge ×4 at 0.1895 0.6192 0.0802; neighbours 1 As at 2.45 Å, 1 Ge at 2.45 Å, 2 Au at 2.46 Å
As ×4 at 0.3107 0.8790 0.4127; neighbours 1 As at 2.44 Å, 1 Ge at 2.45 Å, 2 Au at 2.49 Å
Au ×4 at 0.2484 0.2518 0.2478; neighbours 2 Ge at 2.46 Å, 2 As at 2.49 Å
Volume 62.8 Å³ per formula unit, formation energy -0.028 eV/atom

* * *

# Relaxed crystal structures (±1.2 kcal/mol per atom)

### K2AuAsI6
Space group Fm-3m (No. 225), 40 atoms in the conventional cell
Cell: a = 11.402 Å
K ×8 at 0.2500 0.2500 0.2500; neighbours 12 I at 4.03 Å
As ×4 at 0.0000 0.5000 0.0000; neighbours 6 I at 2.83 Å
Au ×4 at 0.0000 0.5000 0.5000; neighbours 6 I at 2.87 Å
I ×24 at 0.7485 0.0000 0.0000; neighbours 1 As at 2.83 Å, 1 Au at 2.87 Å, 4 K at 4.03 Å
Volume 370.6 Å³ per formula unit, formation energy -149 kcal/mol

### K5AuAs2
Space group P6_3/mmc (No. 194), 16 atoms in the conventional cell
Cell: a = 5.682 Å, c = 19.136 Å
K ×4 at 0.3333 0.6667 0.5496; neighbours 4 As at 3.26–3.55 Å, 10 K at 3.77–4.99 Å
K ×4 at 0.0000 0.0000 0.1471; neighbours 3 As at 3.32 Å, 10 K at 3.77–4.99 Å, 3 Au at 3.83 Å
K ×2 at 0.3333 0.6667 0.7500; neighbours 3 Au at 3.28 Å, 8 K at 3.83 Å
As ×4 at 0.3333 0.6667 0.1207; neighbours 1 Au at 2.47 Å, 7 K at 3.26–3.55 Å
Au ×2 at 0.6667 0.3333 0.7500; neighbours 2 As at 2.47 Å, 9 K at 3.28–3.83 Å
Volume 267.5 Å³ per formula unit, formation energy -88 kcal/mol

### K2AuAsS4
Space group P2_1/m (No. 11), 16 atoms in the conventional cell
Cell: a = 6.501 Å, b = 6.813 Å, c = 9.464 Å, β = 92.23 °
K ×2 at 0.7007 0.2500 0.5349; neighbours 9 S at 3.16–3.49 Å
K ×2 at 0.9608 0.7500 0.8374; neighbours 8 S at 3.18–3.98 Å
As ×2 at 0.7757 0.7500 0.2808; neighbours 4 S at 2.13–2.19 Å
Au ×2 at 0.5000 0.0000 0.0000; neighbours 2 S at 2.29 Å
S ×2 at 0.1923 0.2500 0.4938; neighbours 1 As at 2.14 Å, 5 K at 3.23–3.49 Å
S ×2 at 0.9454 0.2500 0.8303; neighbours 1 As at 2.13 Å, 4 K at 3.16–3.41 Å
S ×4 at 0.4063 0.5146 0.7642; neighbours 1 As at 2.19 Å, 1 Au at 2.29 Å, 4 K at 3.30–3.98 Å
Volume 209.4 Å³ per formula unit, formation energy -136 kcal/mol

### LaAuAs2
Space group Fmm2 (No. 42), 32 atoms in the conventional cell
Cell: a = 5.815 Å, b = 20.691 Å, c = 5.825 Å
La ×8 at 0.5000 0.3821 0.0055; neighbours 8 As at 3.06–3.23 Å, 4 Au at 3.42 Å, 5 La at 4.12–4.88 Å
As ×8 at 0.5000 0.1634 0.0051; neighbours 4 Au at 2.72 Å, 4 La at 3.06 Å
As ×8 at 0.2150 0.5000 0.2294; neighbours 1 As at 2.50 Å, 4 La at 3.18–3.23 Å
Au ×8 at 0.2500 0.2500 0.2568; neighbours 4 As at 2.72 Å, 4 Au at 2.91 Å, 4 La at 3.42 Å
Volume 87.6 Å³ per formula unit, formation energy -83 kcal/mol

### Li2AuAs
Space group Pmm2 (No. 25), 4 atoms in the conventional cell
Cell: a = 2.839 Å, b = 4.441 Å, c = 4.768 Å
Li ×1 at 0.5000 0.5000 0.7978; neighbours 4 As at 2.74 Å, 4 Au at 2.76–2.79 Å, 4 Li at 2.76–2.84 Å
Li ×1 at 0.5000 0.0000 0.4524; neighbours 4 Au at 2.74 Å, 4 As at 2.76–2.79 Å, 4 Li at 2.76–2.84 Å
As ×1 at 0.0000 0.0000 0.9552; neighbours 8 Li at 2.74–2.79 Å, 2 Au at 2.75 Å, 2 As at 2.84 Å
Au ×1 at 0.0000 0.5000 0.2946; neighbours 8 Li at 2.74–2.79 Å, 2 As at 2.75 Å, 2 Au at 2.84 Å
Volume 60.1 Å³ per formula unit, formation energy -41 kcal/mol

### Na2AuAs
Space group Cmcm (No. 63), 16 atoms in the conventional cell
Cell: a = 8.777 Å, b = 7.059 Å, c = 5.692 Å
Na ×8 at 0.8208 0.3469 0.2500; neighbours 4 As at 2.98–3.28 Å, 7 Na at 3.15–3.74 Å, 4 Au at 3.24–3.33 Å
As ×4 at 0.5000 0.7905 0.7500; neighbours 2 Au at 2.50 Å, 8 Na at 2.98–3.28 Å
Au ×4 at 0.5000 0.5000 0.5000; neighbours 2 As at 2.50 Å, 2 Au at 2.85 Å, 8 Na at 3.24–3.33 Å
Volume 88.2 Å³ per formula unit, formation energy -46 kcal/mol